Bond lengths by coordination number (calculated)

- Bi–S: neighbours 2, average length, median 2.92 Å, average length, middle 80% 2.52–3.34 Å, crystals 7, example Bi2S
- Bi–S: neighbours 3, average length, median 2.56 Å, average length, middle 80% 2.55–2.79 Å, crystals 4, example Li3BiS3
- Bi–S: neighbours 4, average length, median 2.80 Å, average length, middle 80% 2.66–3.29 Å, crystals 15, example Ni9BiTeS8
- Bi–S: neighbours 5, average length, median 2.75 Å, average length, middle 80% 2.71–3.03 Å, crystals 16, example Cu2Pb6Bi8S19
- Bi–S: neighbours 6, average length, median 2.84 Å, average length, middle 80% 2.79–2.88 Å, crystals 73, example Cu4Bi4S9
- Bi–S: neighbours 7, average length, median 2.88 Å, average length, middle 80% 2.80–2.91 Å, crystals 7, example Tl3Bi3P4S16


| bond | neighbours | average length, median (Å) | average length, middle 80% (Å) | crystals | example |
| --- | --- | --- | --- | --- | --- |
| C(IV)–N | 2 | 1.23 | 1.22–1.24 | 63 | Ga2C3N6 |
| C(IV)–N | 3 | 1.36 | 1.35–1.39 | 6 | Ba5C2N6 |
| C(IV)–N | 4 | 1.49 | 1.46–1.57 | 9 | BeCN2 |


- C(IV)–O: neighbours 2, average length, median 1.16 Å, average length, middle 80% 1.16–1.16 Å, crystals 8, example NaYC4O10
- C(IV)–O: neighbours 3, average length, median 1.28 Å, average length, middle 80% 1.28–1.29 Å, crystals 218, example KCaCO3F
- C(IV)–O: neighbours 4, average length, median 1.43 Å, average length, middle 80% 1.42–1.43 Å, crystals 11, example K4CO4


bond,neighbours,"average length, median (Å)","average length, middle 80% (Å)",crystals,example
Ca–O,3,2.36,2.29–2.50,4,CaAl2W2Si2O8
Ca–O,4,2.34,2.25–2.40,46,Na2CaAl10H6O20
Ca–O,5,2.33,2.28–2.39,62,Ca3LaFe2Mo2O12
Ca–O,6,2.33,2.25–2.41,1535,Na3Ca4Nb2P3S6O36
Ca–O,7,2.44,2.38–2.49,499,Ca2Bi3P3O12
Ca–O,8,2.47,2.42–2.54,702,CaCe3V4O16
Ca–O,9,2.53,2.47–2.60,74,Ca2H2S2O9
Ca–O,10,2.58,2.52–2.64,10,CaMnTi2O6
Ca–O,12,2.79,2.62–2.90,371,Ba2Ca2Cu2TbTi3O14


bond,neighbours,"average length, median (Å)","average length, middle 80% (Å)",crystals,example
Ag(III)–O,4,1.99,1.98–2.00,22,Ag2CdO4
Ag(III)–O,6,2.10,2.02–2.13,6,Ag3Ba2YO8


| bond | neighbours | average length, median (Å) | average length, middle 80% (Å) | crystals | example |
| --- | --- | --- | --- | --- | --- |
| Ca(II)–O | 4 | 2.28 | 2.17–2.31 | 6 | CaGd2O4 |
| Ca(II)–O | 5 | 2.34 | 2.28–2.37 | 13 | Ag3Ca4Al11Si13O48 |
| Ca(II)–O | 6 | 2.36 | 2.25–2.46 | 131 | KCa10P7O28 |
| Ca(II)–O | 7 | 2.44 | 2.40–2.48 | 18 | Ca4P6O19 |
| Ca(II)–O | 8 | 2.50 | 2.43–2.55 | 55 | Ca2Hf7O16 |
| Ca(II)–O | 9 | 2.57 | 2.45–2.63 | 10 | CaBeNd2O5 |
| Ca(II)–O | 12 | 2.89 | 2.70–2.91 | 10 | CaAl12O19 |